Relaxed crystal structures (calculated, machine-learned potential, ±1.2 kcal/mol per atom)

Cd5Te4S
Space group R3m (No. 160), 30 atoms in the conventional cell
Cell: a = 4.484 Å, c = 54.941 Å
Cd ×3 at 0.6667 0.3333 0.3383; neighbours 1 S at 2.52 Å, 3 Te at 2.78 Å
Cd ×3 at 0.0000 0.0000 0.3952; neighbours 3 S at 2.66 Å, 1 Te at 2.80 Å
Cd ×3 at 0.3333 0.6667 0.4644; neighbours 4 Te at 2.78–2.79 Å
Cd ×3 at 0.6667 0.3333 0.5334; neighbours 4 Te at 2.78 Å
Cd ×3 at 0.0000 0.0000 0.6025; neighbours 4 Te at 2.78 Å
Te ×3 at 0.0000 0.0000 0.4461; neighbours 4 Cd at 2.78–2.80 Å
Te ×3 at 0.3333 0.6667 0.5152; neighbours 4 Cd at 2.78 Å
Te ×3 at 0.6667 0.3333 0.5842; neighbours 4 Cd at 2.78 Å
Te ×3 at 0.0000 0.0000 0.6533; neighbours 4 Cd at 2.78 Å
S ×3 at 0.6667 0.3333 0.3842; neighbours 4 Cd at 2.52–2.66 Å
Volume 318.9 Å³ per formula unit, formation energy -128 kcal/mol

Tm2Fe15Al2
Space group P6_3/mmc (No. 194), 38 atoms in the conventional cell
Cell: a = 8.414 Å, c = 8.406 Å
Tm ×2 at 0.0000 0.0000 0.7500; neighbours 18 Fe at 2.93–3.27 Å, 2 Tm at 4.20 Å
Tm ×2 at 0.6667 0.3333 0.2500; neighbours 2 Al at 2.93 Å, 18 Fe at 2.97–3.21 Å
Al ×4 at 0.6667 0.3333 0.9009; neighbours 1 Al at 2.54 Å, 12 Fe at 2.57–2.84 Å, 1 Tm at 2.93 Å
Fe ×6 at 0.5000 0.0000 0.0000; neighbours 8 Fe at 2.44–2.48 Å, 2 Al at 2.57 Å, 2 Tm at 3.21 Å
Fe ×12 at 0.3636 0.0337 0.7500; neighbours 9 Fe at 2.48–3.34 Å, 2 Al at 2.84 Å, 2 Tm at 2.93–2.97 Å
Fe ×12 at 0.8348 0.6696 0.0141; neighbours 8 Fe at 2.42–2.59 Å, 1 Al at 2.63 Å, 3 Tm at 3.12–3.27 Å
Volume 257.7 Å³ per formula unit, formation energy -23 kcal/mol

Mg6WB
Space group Cm (No. 8), 16 atoms in the conventional cell
Cell: a = 6.252 Å, b = 9.661 Å, c = 5.102 Å, β = 96.18 °
Mg ×4 at 0.7387 0.7482 0.5353; neighbours 1 B at 2.68 Å, 2 W at 2.88 Å, 9 Mg at 2.94–3.44 Å
Mg ×2 at 0.5625 0.5000 0.7685; neighbours 2 B at 2.67–2.79 Å, 8 Mg at 2.80–3.30 Å, 2 W at 3.03–3.60 Å
Mg ×4 at 0.4536 0.8471 0.0453; neighbours 1 B at 2.54 Å, 7 Mg at 2.89–3.44 Å, 2 W at 2.95 Å
Mg ×2 at 0.8404 0.0000 0.2175; neighbours 1 B at 2.35 Å, 6 Mg at 2.80–3.03 Å, 1 W at 2.90 Å
B ×2 at 0.7182 0.5000 0.3011; neighbours 1 W at 2.04 Å, 7 Mg at 2.35–2.79 Å
W ×2 at 0.4945 0.0000 0.5519; neighbours 1 B at 2.04 Å, 11 Mg at 2.88–3.60 Å
Volume 153.2 Å³ per formula unit, formation energy 50 kcal/mol

MgZn2Cr2O8
Space group Amm2 (No. 38), 26 atoms in the conventional cell
Cell: a = 6.238 Å, b = 5.595 Å, c = 8.645 Å
Mg ×2 at 0.5000 0.0000 0.3556; neighbours 4 O at 1.94–2.00 Å
Zn ×4 at 0.7508 0.0000 0.0185; neighbours 6 O at 2.04–2.14 Å
Cr ×2 at 0.5000 0.0000 0.6709; neighbours 4 O at 1.62–1.83 Å
Cr ×2 at 0.0000 0.0000 0.3733; neighbours 4 O at 1.68–1.73 Å
O ×4 at 0.0000 0.7479 0.4796; neighbours 1 Cr at 1.68 Å, 2 Zn at 2.11 Å
O ×4 at 0.5000 0.7594 0.5270; neighbours 1 Cr at 1.83 Å, 1 Mg at 2.00 Å, 2 Zn at 2.14 Å
O ×4 at 0.2225 0.0000 0.2534; neighbours 1 Cr at 1.73 Å, 1 Mg at 1.94 Å, 1 Zn at 2.04 Å
O ×4 at 0.7182 0.0000 0.7717; neighbours 1 Cr at 1.62 Å, 1 Zn at 2.14 Å
Volume 150.9 Å³ per formula unit, formation energy -569 kcal/mol

ZnLuFeO4
Space group R3m (No. 160), 21 atoms in the conventional cell
Cell: a = 3.385 Å, c = 25.507 Å
Lu ×3 at 0.0000 0.0000 0.9970; neighbours 7 O at 2.22–3.00 Å
Zn ×3 at 0.0000 0.0000 0.7817; neighbours 4 O at 1.96–2.02 Å
Fe ×3 at 0.3333 0.6667 0.8795; neighbours 5 O at 1.95–1.98 Å
O ×3 at 0.0000 0.0000 0.8794; neighbours 3 Fe at 1.95 Å, 1 Lu at 3.00 Å
O ×3 at 0.3333 0.6667 0.8018; neighbours 1 Fe at 1.98 Å, 3 Zn at 2.02 Å
O ×3 at 0.0000 0.0000 0.7047; neighbours 1 Zn at 1.96 Å, 3 Lu at 2.22 Å
O ×3 at 0.3333 0.6667 0.9558; neighbours 1 Fe at 1.95 Å, 3 Lu at 2.22 Å
Volume 84.4 Å³ per formula unit, formation energy -410 kcal/mol

MgCu3Ti2Nb2O12
Space group P1 (No. 1), 20 atoms in the conventional cell
Cell: a = 6.404 Å, b = 6.515 Å, c = 6.668 Å, α = 109.34 °, β = 107.31 °, γ = 109.17 °
Mg ×1 at 0.1489 0.5605 0.7139; neighbours 6 O at 1.97–2.57 Å
Ti ×1 at 0.0293 0.4899 0.0581; neighbours 6 O at 1.76–2.61 Å, 1 Cu at 2.58 Å
Ti ×1 at 0.5419 0.5338 0.5353; neighbours 6 O at 1.79–2.16 Å, 1 Cu at 2.68 Å
Nb ×1 at 0.5330 0.0275 0.0475; neighbours 6 O at 1.85–2.20 Å, 1 Cu at 2.63 Å
Nb ×1 at 0.0351 0.9955 0.5198; neighbours 6 O at 1.86–2.16 Å
Cu ×1 at 0.5374 0.0369 0.5291; neighbours 3 O at 2.02–2.17 Å
Cu ×1 at 0.5084 0.5010 0.0058; neighbours 4 O at 1.98–2.04 Å
Cu ×1 at 0.8637 0.4869 0.3670; neighbours 5 O at 2.05–2.29 Å, 2 Ti at 2.58–2.68 Å, 1 Nb at 2.63 Å
O ×1 at 0.1886 0.4995 0.3286; neighbours 2 Ti at 1.76–2.16 Å, 1 Cu at 2.15 Å, 1 Mg at 2.57 Å
O ×1 at 0.8811 0.6941 0.1934; neighbours 1 Ti at 2.01 Å, 2 Cu at 2.01–2.05 Å, 1 Nb at 2.05 Å
O ×1 at 0.4795 0.3088 0.1827; neighbours 1 Nb at 1.95 Å, 2 Cu at 1.99–2.07 Å, 1 Ti at 2.15 Å
O ×1 at 0.3054 0.1931 0.4992; neighbours 1 Nb at 1.86 Å, 1 Cu at 2.06 Å, 1 Ti at 2.12 Å
O ×1 at 0.7166 0.1977 0.9146; neighbours 1 Ti at 1.92 Å, 1 Nb at 1.95 Å, 1 Cu at 2.17 Å
O ×1 at 0.2070 0.8900 0.7104; neighbours 2 Nb at 1.88–2.20 Å, 1 Mg at 2.06 Å
O ×1 at 0.8031 0.1022 0.3141; neighbours 2 Nb at 1.85–2.16 Å, 1 Cu at 2.29 Å
O ×1 at 0.2827 0.7790 0.0771; neighbours 1 Ti at 1.98 Å, 1 Nb at 1.98 Å, 1 Mg at 2.08 Å
O ×1 at 0.6995 0.8174 0.5194; neighbours 1 Ti at 1.85 Å, 1 Cu at 2.02 Å, 1 Nb at 2.08 Å
O ×1 at 0.5101 0.6853 0.8217; neighbours 1 Ti at 1.94 Å, 1 Mg at 1.98 Å, 1 Cu at 1.98 Å, 1 Nb at 2.17 Å
O ×1 at 0.1302 0.3087 0.8190; neighbours 1 Mg at 1.97 Å, 1 Cu at 2.04 Å, 1 Ti at 2.05 Å, 1 Nb at 2.07 Å
O ×1 at 0.8038 0.4923 0.6634; neighbours 2 Ti at 1.79–2.61 Å, 1 Mg at 2.00 Å, 1 Cu at 2.11 Å
Volume 220.7 Å³ per formula unit, formation energy -1048 kcal/mol